# LuCoC polymorphs (computed, ±7 meV/atom)

a) P4/mmm, 42.8 Å³ per formula unit, energy above the lowest 42 meV/atom; a = 3.434 Å, c = 3.634 Å
   Lu (0.500, 0.500, 0.000): 4 C at 2.43 Å, 8 Co at 3.03 Å, 6 Lu at 3.43–3.63 Å
   Co (0.000, 0.000, 0.500): 2 C at 1.82 Å, 8 Lu at 3.03 Å, 4 Co at 3.43 Å
   C (0.000, 0.000, 0.000): 2 Co at 1.82 Å, 4 Lu at 2.43 Å
b) P4_2/mmc, 42.8 Å³ per formula unit, energy above the lowest 0 meV/atom; a = 3.605 Å, c = 6.584 Å
   Lu (0.500, 0.500, 0.750): 4 C at 2.44 Å, 8 Co at 3.03 Å, 6 Lu at 3.29–3.61 Å
   Co (0.000, 0.000, 0.000): 2 C at 1.80 Å, 8 Lu at 3.03 Å, 2 Co at 3.29 Å
   C (0.000, 0.500, 0.500): 2 Co at 1.80 Å, 4 Lu at 2.44 Å

# LuCuGe polymorphs

1) P-6m2, 53.2 Å³ per formula unit, relative energy 0 meV/atom; a = 4.144 Å, c = 3.576 Å
   Lu (0.333, 0.667, 0.500): 6 Ge at 2.99 Å, 6 Cu at 2.99 Å, 8 Lu at 3.58–4.14 Å
   Cu (0.667, 0.333, 0.000): 3 Ge at 2.39 Å, 6 Lu at 2.99 Å
   Ge (0.000, 0.000, 0.000): 3 Cu at 2.39 Å, 6 Lu at 2.99 Å

2) P-3m1, 55.5 Å³ per formula unit, relative energy 345 meV/atom; a = 4.292 Å, c = 6.953 Å
   Lu (0.000, 0.000, 0.737): 6 Cu at 2.91–3.04 Å, 6 Ge at 2.94–3.24 Å, 8 Lu at 3.30–4.29 Å
   Cu (0.333, 0.667, 0.517): 3 Cu at 2.49 Å, 6 Lu at 2.91–3.04 Å, 1 Ge at 3.11 Å
   Ge (0.667, 0.333, 0.036): 3 Ge at 2.53 Å, 6 Lu at 2.94–3.24 Å, 1 Cu at 3.11 Å

# LuCuSn polymorphs (±0.5 kcal/mol)

1) P6_3mc, 60.2 Å³ per formula unit, energy above the lowest 0.0 kcal/mol
   Lu: 6 Cu at 2.85–3.43 Å, 6 Sn at 3.03–3.20 Å, 8 Lu at 3.53–4.44 Å
   Cu: 4 Sn at 2.65–2.85 Å, 6 Lu at 2.85–3.43 Å
   Sn: 4 Cu at 2.65–2.85 Å, 6 Lu at 3.03–3.20 Å

2) P-3m1, 66.8 Å³ per formula unit, energy above the lowest 31.3 kcal/mol
   Lu: 6 Cu at 2.92–2.97 Å, 3 Sn at 3.12 Å, 7 Lu at 3.15–4.31 Å
   Cu: 3 Cu at 2.49 Å, 6 Lu at 2.92–2.97 Å
   Sn: 3 Sn at 2.85 Å, 3 Lu at 3.12 Å

# LuF3 polymorphs (±7 meV/atom)

A) P-3c1, 43.2 Å³ per formula unit, energy above the lowest 0 meV/atom; a = 6.631 Å, c = 6.803 Å
   Lu (0.347, 0.000, 0.750): 11 F at 2.21–2.88 Å
   F (0.000, 0.000, 0.750): 3 Lu at 2.30 Å
   F (0.333, 0.667, 0.682): 3 Lu at 2.21 Å
   F (0.376, 0.306, 0.578): 4 Lu at 2.26–2.88 Å

B) Fm-3m, 39.8 Å³ per formula unit, energy above the lowest 317 meV/atom; a = 5.419 Å
   Lu (0.000, 0.500, 0.000): 14 F at 2.35–2.71 Å
   F (0.750, 0.250, 0.250): 4 Lu at 2.35 Å
   F (0.500, 0.500, 0.000): 6 Lu at 2.71 Å

C) P-3m1, 54.6 Å³ per formula unit, energy above the lowest 22 meV/atom; a = 3.849 Å, c = 4.253 Å
   Lu (0.000, 0.000, 0.500): 8 F at 2.13–2.27 Å
   F (0.333, 0.667, 0.609): 3 Lu at 2.27 Å
   F (0.000, 0.000, 0.000): 2 Lu at 2.13 Å